Relaxed crystal structures (calculated, machine-learned potential, ±6 kJ/mol per atom)

### PaAu2Zn
Space group Fm-3m (No. 225), 16 atoms in the conventional cell
Cell: a = 6.806 Å
Pa ×4; neighbours 8 Au at 2.95 Å, 6 Zn at 3.40 Å, 12 Pa at 4.81 Å
Zn ×4; neighbours 8 Au at 2.95 Å, 6 Pa at 3.40 Å
Au ×8; neighbours 4 Zn at 2.95 Å, 4 Pa at 2.95 Å
Volume 78.8 Å³ per formula unit, formation energy −137 kJ/mol
Same arrangement of atoms: Li2PmPb, GdAu2In, ThCu2Cd, NaCeAu2

---

### LiNiPO4
Space group P31c (No. 159), 42 atoms in the conventional cell
Cell: a = 7.460 Å, c = 9.411 Å
Li ×6; neighbours 4 O at 1.99–2.17 Å
Ni ×6; neighbours 4 O at 1.91–2.07 Å
P ×2; neighbours 4 O at 1.52–1.55 Å
P ×2; neighbours 4 O at 1.53–1.58 Å
P ×2; neighbours 4 O at 1.53 Å
O ×6; neighbours 1 P at 1.53 Å, 1 Li at 1.99 Å, 1 Ni at 1.99 Å
O ×6; neighbours 1 P at 1.55 Å, 1 Ni at 1.91 Å
O ×6; neighbours 1 P at 1.54 Å, 1 Ni at 1.91 Å, 1 Li at 1.99 Å
O ×2; neighbours 1 P at 1.52 Å, 3 Li at 2.04 Å
O ×2; neighbours 1 P at 1.58 Å, 3 Ni at 2.07 Å
O ×2; neighbours 1 P at 1.53 Å, 3 Li at 2.17 Å
Volume 75.6 Å³ per formula unit, formation energy −1471 kJ/mol

---

### Na3Ni2C2P2O14
Space group Pc (No. 7), 46 atoms in the conventional cell
Cell: a = 5.000 Å, b = 6.269 Å, c = 17.675 Å, β = 91.68 °
Na ×2; neighbours 7 O at 2.20–2.82 Å
Na ×2; neighbours 7 O at 2.24–2.95 Å
Na ×2; neighbours 7 O at 2.26–2.85 Å
Ni ×2; neighbours 6 O at 1.89–1.97 Å
Ni ×2; neighbours 6 O at 1.89–1.96 Å
P ×2; neighbours 4 O at 1.53–1.54 Å
P ×2; neighbours 4 O at 1.51–1.56 Å
C ×2; neighbours 3 O at 1.23–1.30 Å
C ×2; neighbours 3 O at 1.21–1.32 Å
O ×2; neighbours 1 C at 1.21 Å, 1 Na at 2.20 Å
O ×2; neighbours 1 C at 1.30 Å, 1 Ni at 1.89 Å, 1 Na at 2.58 Å
O ×2; neighbours 1 C at 1.30 Å, 1 Ni at 1.90 Å, 1 Na at 2.42 Å
O ×2; neighbours 1 P at 1.54 Å, 1 Ni at 1.97 Å, 2 Na at 2.35–2.82 Å
O ×2; neighbours 1 P at 1.53 Å, 1 Ni at 1.92 Å
O ×2; neighbours 1 P at 1.51 Å, 1 Ni at 1.91 Å, 1 Na at 2.36 Å
O ×2; neighbours 1 P at 1.54 Å, 1 Ni at 1.89 Å, 1 Na at 2.42 Å
O ×2; neighbours 1 P at 1.56 Å, 1 Ni at 1.94 Å, 2 Na at 2.55–2.60 Å
O ×2; neighbours 1 P at 1.53 Å, 1 Ni at 1.92 Å, 2 Na at 2.32–2.39 Å
O ×2; neighbours 1 P at 1.53 Å, 1 Ni at 1.96 Å, 2 Na at 2.31–2.95 Å
O ×2; neighbours 1 P at 1.54 Å, 1 Ni at 1.96 Å, 2 Na at 2.39–2.85 Å
O ×2; neighbours 1 C at 1.32 Å, 1 Ni at 1.91 Å, 2 Na at 2.24–2.26 Å
O ×2; neighbours 1 C at 1.32 Å, 1 Ni at 1.90 Å, 2 Na at 2.39 Å
O ×2; neighbours 1 C at 1.23 Å, 2 Na at 2.27–2.29 Å
Volume 276.9 Å³ per formula unit, formation energy −4030 kJ/mol

---

### Mn3N2
Space group P-3m1 (No. 164), 5 atoms in the conventional cell
Cell: a = 2.908 Å, c = 6.953 Å
Mn ×2; neighbours 3 N at 2.03 Å
Mn ×1; neighbours 6 N at 2.06 Å
N ×2; neighbours 6 Mn at 2.03–2.06 Å
Volume 50.9 Å³ per formula unit, formation energy −126 kJ/mol

Relaxed crystal structure (±0.7 kcal/mol per atom)

### Na5Y3ZrSi3S3O24
Space group P1 (No. 1), 117 atoms in the conventional cell
Cell: a = 8.997 Å, b = 9.003 Å, c = 22.857 Å, α = 89.67 °, β = 89.38 °, γ = 60.38 °
Na: neighbours 4 to 8 O at 2.20–3.00 Å
Y: neighbours 6 to 8 O at 2.11–3.19 Å
Zr: neighbours 6 O at 1.97–2.31 Å
Si: neighbours 4 O at 1.59–1.70 Å
S: neighbours 4 O at 1.45–1.50 Å
O: neighbours 0 to 1 S at 1.45–1.50 Å, 0 to 3 Na at 2.20–3.00 Å, 0 to 2 Y at 2.11–3.19 Å, 0 to 1 Si at 1.59–1.70 Å, 0 to 1 Zr at 1.97–2.31 Å
Volume 536.5 Å³ per formula unit, formation energy -2477 kcal/mol